Relaxed crystal structure (computed, from a machine-learned potential, ±0.7 kcal/mol per atom)

Zn2BiO6
Space group P1 (No. 1), 18 atoms in the conventional cell
Cell: a = 3.726 Å, b = 5.330 Å, c = 10.703 Å, α = 92.32 °, β = 90.70 °, γ = 95.41 °
Zn ×1 at 0.0930 0.8552 0.3295
Zn ×1 at 0.9576 0.1359 0.6751
Zn ×1 at 0.4903 0.4339 0.8526
Zn ×1 at 0.5536 0.5670 0.1437
Bi ×1 at 0.9489 0.0330 0.0205
Bi ×1 at 0.5395 0.5072 0.4999
O ×1 at 0.5739 0.7487 0.9599
O ×1 at 0.4474 0.2490 0.0288
O ×1 at 0.8494 0.1783 0.4838
O ×1 at 0.0672 0.6922 0.5090
O ×1 at 0.5672 0.6816 0.3293
O ×1 at 0.4553 0.3184 0.6653
O ×1 at 0.1586 0.2099 0.4035
O ×1 at 0.9626 0.2535 0.8572
O ×1 at 0.8170 0.2267 0.1868
O ×1 at 0.6114 0.8203 0.6695
O ×1 at 0.0808 0.7614 0.1458
O ×1 at 0.3263 0.8277 0.7396
Volume 105.7 Å³ per formula unit, formation energy -176 kcal/mol